## Crystal structure (computed, machine-learned potential, ±0.05 eV/atom)

ScRuP
Space group P-62m (No. 189), 9 atoms in the conventional cell
Cell: a = 6.515 Å, c = 3.603 Å
Sc ×3; neighbours 5 P at 2.67 Å, 6 Ru at 2.89–2.94 Å, 6 Sc at 3.41–3.60 Å
P ×2; neighbours 3 Ru at 2.51 Å, 6 Sc at 2.67 Å
P ×1; neighbours 6 Ru at 2.40 Å, 3 Sc at 2.67 Å
Ru ×3; neighbours 4 P at 2.40–2.51 Å, 4 Ru at 2.75–3.60 Å, 6 Sc at 2.89–2.94 Å
Volume 44.1 Å³ per formula unit, formation energy -1.248 eV/atom